# Relaxed crystal structures (computed, ±5 kJ/mol per atom)

### Cr2N2Te2O15
Space group P1 (No. 1), 21 atoms in the conventional cell
Cell: a = 6.591 Å, b = 7.004 Å, c = 7.117 Å, α = 70.64 °, β = 72.77 °, γ = 75.95 °
Cr ×1 at 0.5324 0.0596 0.3945; neighbours 5 O at 1.76–2.01 Å
Cr ×1 at 0.0980 0.4753 0.4429; neighbours 4 O at 1.82–1.91 Å
Te ×1 at 0.0080 0.9660 0.5344; neighbours 6 O at 1.87–1.95 Å
Te ×1 at 0.9994 0.9051 0.0717; neighbours 5 O at 1.83–1.98 Å
N ×1 at 0.9160 0.3866 0.9293
N ×1 at 0.5553 0.7532 0.9822; neighbours 1 O at 1.13 Å
O ×1 at 0.9386 0.8917 0.8336; neighbours 2 Te at 1.89–1.95 Å
O ×1 at 0.4993 0.3041 0.2194; neighbours 1 O at 1.45 Å, 1 Cr at 1.76 Å
O ×1 at 0.4956 0.6809 0.8926; neighbours 1 N at 1.13 Å
O ×1 at 0.3157 0.9154 0.4873; neighbours 1 Cr at 1.79 Å, 1 Te at 1.92 Å
O ×1 at 0.2580 0.0116 0.8770; neighbours 1 O at 1.40 Å, 1 Te at 1.98 Å
O ×1 at 0.9840 0.2401 0.5268; neighbours 1 Cr at 1.82 Å, 1 Te at 1.87 Å
O ×1 at 0.0449 0.0491 0.2382; neighbours 2 Te at 1.91–1.95 Å
O ×1 at 0.6042 0.5196 0.5786; neighbours 1 O at 1.21 Å
O ×1 at 0.1116 0.6359 0.1691; neighbours 1 Te at 1.83 Å, 1 Cr at 1.89 Å
O ×1 at 0.7014 0.0141 0.5631; neighbours 1 Cr at 1.77 Å, 1 Te at 1.93 Å
O ×1 at 0.7117 0.9175 0.2010; neighbours 1 Te at 1.84 Å, 1 Cr at 1.91 Å
O ×1 at 0.0192 0.6877 0.5615; neighbours 1 Cr at 1.84 Å, 1 Te at 1.88 Å
O ×1 at 0.4147 0.9825 0.9842; neighbours 1 O at 1.40 Å
O ×1 at 0.5273 0.3868 0.7216; neighbours 1 O at 1.21 Å
O ×1 at 0.3898 0.3421 0.4161; neighbours 1 O at 1.45 Å, 2 Cr at 1.91–2.01 Å
Volume 292.2 Å³ per formula unit, formation energy -928 kJ/mol

### Pb3CrN3
Space group P6_3/m (No. 176), 14 atoms in the conventional cell
Cell: a = 7.939 Å, c = 5.153 Å
Cr ×2 at 0.6667 0.3333 0.7500; neighbours 3 N at 1.73 Å
Pb ×6 at 0.8938 0.6055 0.2500; neighbours 4 N at 2.36–2.98 Å
N ×6 at 0.9009 0.5307 0.7500; neighbours 1 Cr at 1.73 Å, 4 Pb at 2.36–2.98 Å
Volume 140.6 Å³ per formula unit, formation energy 345 kJ/mol

### Pb3Cr3N5
Space group P-1 (No. 2), 22 atoms in the conventional cell
Cell: a = 5.784 Å, b = 7.348 Å, c = 8.302 Å, α = 101.99 °, β = 100.17 °, γ = 97.89 °
Cr ×2 at 0.9177 0.3201 0.9619; neighbours 4 N at 1.81–1.88 Å, 1 Cr at 2.59 Å
Cr ×2 at 0.6885 0.9943 0.6020; neighbours 4 N at 1.79–1.91 Å, 2 Cr at 2.54 Å
Cr ×2 at 0.1006 0.9387 0.7259; neighbours 4 N at 1.79–1.92 Å, 1 Cr at 2.55 Å
Pb ×2 at 0.7648 0.4541 0.5473; neighbours 2 N at 2.40–2.92 Å
Pb ×2 at 0.6120 0.8186 0.8895; neighbours 6 N at 2.56–3.11 Å
Pb ×2 at 0.6222 0.6516 0.2277; neighbours 5 N at 2.54–2.93 Å
N ×2 at 0.9393 0.1511 0.7642; neighbours 3 Cr at 1.86–1.92 Å, 1 Pb at 2.73 Å
N ×2 at 0.8301 0.7912 0.5846; neighbours 2 Cr at 1.79–1.83 Å, 3 Pb at 2.40–3.00 Å
N ×2 at 0.7781 0.5351 0.9649; neighbours 2 Cr at 1.85 Å, 3 Pb at 2.54–2.59 Å
N ×2 at 0.3574 0.9507 0.6100; neighbours 3 Cr at 1.87–1.91 Å, 3 Pb at 2.92 Å
N ×2 at 0.1522 0.8261 0.8966; neighbours 2 Cr at 1.79–1.81 Å, 3 Pb at 2.68–3.11 Å
Volume 167.1 Å³ per formula unit, formation energy 186 kJ/mol

### PbCr2N4
Space group Pca2_1 (No. 29), 84 atoms in the conventional cell
Cell: a = 10.484 Å, b = 10.500 Å, c = 10.490 Å
Cr ×4 at 0.2010 0.3810 0.3591; neighbours 4 N at 1.75–1.82 Å
Cr ×4 at 0.7029 0.1245 0.1350; neighbours 4 N at 1.76–1.82 Å
Cr ×4 at 0.8742 0.3885 0.6991; neighbours 4 N at 1.75–1.84 Å
Cr ×4 at 0.6308 0.8864 0.2981; neighbours 4 N at 1.74–1.81 Å
Cr ×4 at 0.8635 0.0500 0.3713; neighbours 4 N at 1.74–1.82 Å
Cr ×4 at 0.6383 0.5461 0.6257; neighbours 4 N at 1.77–1.84 Å
Pb ×4 at 0.0454 0.2914 0.0384; neighbours 6 N at 2.47–3.14 Å
Pb ×4 at 0.3727 0.6386 0.3811; neighbours 7 N at 2.50–3.15 Å
Pb ×4 at 0.8871 0.8738 0.1185; neighbours 7 N at 2.49–3.14 Å
N ×4 at 0.3519 0.3931 0.2828; neighbours 2 Cr at 1.77 Å, 2 Pb at 2.78–3.08 Å
N ×4 at 0.8553 0.1109 0.2174; neighbours 2 Cr at 1.74–1.82 Å, 2 Pb at 2.72–3.15 Å
N ×4 at 0.8592 0.4635 0.8541; neighbours 2 Cr at 1.75–1.81 Å, 1 Pb at 2.67 Å
N ×4 at 0.6400 0.9698 0.1495; neighbours 2 Cr at 1.76–1.79 Å, 3 Pb at 2.80–3.14 Å
N ×4 at 0.7842 0.8959 0.3599; neighbours 2 Cr at 1.74–1.82 Å, 1 Pb at 2.76 Å
N ×4 at 0.7167 0.3958 0.6392; neighbours 2 Cr at 1.77–1.79 Å, 2 Pb at 2.73–3.14 Å
N ×4 at 0.2223 0.3380 0.5238; neighbours 2 Cr at 1.80–1.84 Å, 2 Pb at 2.49–2.69 Å
N ×4 at 0.7201 0.1608 0.9706; neighbours 2 Cr at 1.77–1.79 Å, 1 Pb at 2.50 Å
N ×4 at 0.9168 0.2272 0.7064; neighbours 2 Cr at 1.75–1.82 Å, 1 Pb at 2.49 Å
N ×4 at 0.5917 0.7205 0.2697; neighbours 2 Cr at 1.81 Å, 2 Pb at 2.48–2.72 Å
N ×4 at 0.0269 0.0421 0.4144; neighbours 2 Cr at 1.77–1.80 Å, 1 Pb at 2.49 Å
N ×4 at 0.4733 0.5212 0.5866; neighbours 2 Cr at 1.80–1.84 Å, 2 Pb at 2.47–2.70 Å
Volume 96.2 Å³ per formula unit, formation energy 161 kJ/mol

### Pb3Cr2N4
Space group P-1 (No. 2), 36 atoms in the conventional cell
Cell: a = 6.520 Å, b = 9.911 Å, c = 9.999 Å, α = 72.94 °, β = 89.05 °, γ = 86.19 °
Cr ×2 at 0.7461 0.2269 0.4518; neighbours 4 N at 1.83–1.85 Å, 2 Cr at 2.49 Å
Cr ×2 at 0.7479 0.2252 0.9526; neighbours 4 N at 1.83–1.85 Å, 2 Cr at 2.50 Å
Cr ×2 at 0.7346 0.2284 0.2025; neighbours 4 N at 1.83–1.86 Å, 2 Cr at 2.49–2.51 Å
Cr ×2 at 0.7521 0.2343 0.6996; neighbours 4 N at 1.83–1.86 Å, 2 Cr at 2.50 Å
Pb ×2 at 0.7277 0.5655 0.0503; neighbours 3 N at 2.35–3.04 Å
Pb ×2 at 0.8001 0.5743 0.7285; neighbours 2 N at 2.33–2.35 Å
Pb ×2 at 0.7441 0.8928 0.4571; neighbours 3 N at 2.38–2.86 Å
Pb ×2 at 0.7804 0.9130 0.7942; neighbours 4 N at 2.37–3.07 Å
Pb ×2 at 0.7287 0.5666 0.4087; neighbours 3 N at 2.38–3.09 Å
Pb ×2 at 0.7495 0.8765 0.1413; neighbours 3 N at 2.39–2.97 Å
N ×2 at 0.8862 0.3205 0.2959; neighbours 2 Cr at 1.83 Å, 3 Pb at 2.33–3.09 Å
N ×2 at 0.6012 0.3395 0.5438; neighbours 2 Cr at 1.85 Å, 2 Pb at 2.38–2.45 Å
N ×2 at 0.8824 0.1151 0.1127; neighbours 2 Cr at 1.85 Å, 2 Pb at 2.37–2.51 Å
N ×2 at 0.6172 0.1261 0.8522; neighbours 2 Cr at 1.84 Å, 2 Pb at 2.39–2.52 Å
N ×2 at 0.6022 0.1283 0.3599; neighbours 2 Cr at 1.83 Å, 3 Pb at 2.38–3.07 Å
N ×2 at 0.8938 0.1194 0.6070; neighbours 2 Cr at 1.85 Å, 2 Pb at 2.44–2.48 Å
N ×2 at 0.5952 0.3357 0.0419; neighbours 2 Cr at 1.84–1.86 Å, 2 Pb at 2.35–2.51 Å
N ×2 at 0.8866 0.3292 0.8002; neighbours 2 Cr at 1.83 Å, 2 Pb at 2.35–2.97 Å
Volume 154.1 Å³ per formula unit, formation energy 205 kJ/mol

### Cr3PtN
Space group Pm-3m (No. 221), 5 atoms in the conventional cell
Cell: a = 3.870 Å
Cr ×3 at 0.0000 0.5000 0.0000; neighbours 2 N at 1.93 Å, 4 Pt at 2.74 Å, 8 Cr at 2.74 Å
Pt ×1 at 0.5000 0.5000 0.5000; neighbours 12 Cr at 2.74 Å
N ×1 at 0.0000 0.0000 0.0000; neighbours 6 Cr at 1.93 Å
Volume 57.9 Å³ per formula unit, formation energy -197 kJ/mol

### Cr4N2S3
Space group C2/m (No. 12), 18 atoms in the conventional cell
Cell: a = 11.291 Å, b = 3.283 Å, c = 8.580 Å, β = 127.88 °
Cr ×4 at 0.2759 0.5000 0.6535; neighbours 3 N at 1.92–2.01 Å, 3 S at 2.45–2.57 Å
Cr ×4 at 0.9258 0.5000 0.1366; neighbours 1 N at 1.94 Å, 5 S at 2.36–2.56 Å
S ×2 at 0.0000 0.0000 0.0000; neighbours 6 Cr at 2.44 Å
S ×4 at 0.1792 0.0000 0.7836; neighbours 5 Cr at 2.36–2.57 Å
N ×4 at 0.1337 0.5000 0.3701; neighbours 4 Cr at 1.92–2.01 Å
Volume 125.5 Å³ per formula unit, formation energy -500 kJ/mol

### Cr2N2S
Space group P-3m1 (No. 164), 5 atoms in the conventional cell
Cell: a = 3.257 Å, c = 5.965 Å
Cr ×2 at 0.6667 0.3333 0.7067; neighbours 4 N at 1.94–1.98 Å, 3 S at 2.57 Å
S ×1 at 0.0000 0.0000 0.0000; neighbours 6 Cr at 2.57 Å
N ×2 at 0.6667 0.3333 0.3740; neighbours 4 Cr at 1.94–1.98 Å
Volume 54.8 Å³ per formula unit, formation energy -108 kJ/mol